# Relaxed crystal structures (computed, machine-learned potential, ±0.05 eV per atom)

TiVP
Space group Pnma (No. 62), 12 atoms in the conventional cell
Cell: a = 6.335 Å, b = 3.338 Å, c = 7.646 Å
Ti ×4 at 0.5424 0.7500 0.6671; neighbours 5 P at 2.52–2.71 Å, 6 V at 2.77–3.11 Å, 6 Ti at 3.10–3.41 Å
V ×4 at 0.6343 0.7500 0.0593; neighbours 4 P at 2.37–2.48 Å, 4 V at 2.55–3.34 Å, 6 Ti at 2.77–3.11 Å
P ×4 at 0.7546 0.7500 0.3596; neighbours 4 V at 2.37–2.48 Å, 5 Ti at 2.52–2.71 Å
Volume 40.4 Å³ per formula unit, formation energy -3.36 eV per formula unit

TlP5
Space group Pmc2_1 (No. 26), 24 atoms in the conventional cell
Cell: a = 6.445 Å, b = 6.894 Å, c = 12.085 Å
Tl ×2 at 0.5000 0.0184 0.3392; neighbours 2 P at 2.95–3.02 Å
Tl ×2 at 0.0000 0.7754 0.5004; neighbours 2 P at 2.97 Å
P ×2 at 0.5000 0.3543 0.0415; neighbours 2 P at 2.14–2.16 Å
P ×2 at 0.5000 0.3892 0.2179; neighbours 3 P at 2.14–2.21 Å, 1 Tl at 2.95 Å
P ×4 at 0.2491 0.2101 0.6115; neighbours 3 P at 2.20–2.27 Å
P ×4 at 0.2524 0.4038 0.7629; neighbours 3 P at 2.21–2.27 Å
P ×2 at 0.0000 0.6125 0.7276; neighbours 3 P at 2.18–2.21 Å, 1 Tl at 2.97 Å
P ×2 at 0.0000 0.8313 0.8572; neighbours 2 P at 2.18–2.20 Å
P ×2 at 0.0000 0.6556 0.0088; neighbours 3 P at 2.20–2.23 Å, 1 Tl at 2.97 Å
P ×2 at 0.5000 0.3364 0.5105; neighbours 3 P at 2.16–2.20 Å, 1 Tl at 3.02 Å
Volume 134.2 Å³ per formula unit, formation energy -0.01 eV per formula unit

TlP3
Space group R3m (No. 160), 12 atoms in the conventional cell
Cell: a = 4.214 Å, c = 17.265 Å
Tl ×3 at 0.6667 0.3333 0.2065; neighbours 4 P at 2.57 Å
P ×3 at 0.3333 0.6667 0.0308; neighbours 4 P at 2.18–2.44 Å
P ×3 at 0.0000 0.0000 0.0221; neighbours 3 P at 2.44 Å, 1 Tl at 2.57 Å
P ×3 at 0.3333 0.6667 0.1572; neighbours 1 P at 2.18 Å, 3 Tl at 2.58 Å
Volume 88.5 Å³ per formula unit, formation energy 1.18 eV per formula unit

TlP
Space group F-43m (No. 216), 8 atoms in the conventional cell
Cell: a = 5.955 Å
Tl ×4 at 0.0000 0.5000 0.0000; neighbours 4 P at 2.58 Å
P ×4 at 0.7500 0.2500 0.2500; neighbours 4 Tl at 2.58 Å
Volume 52.8 Å³ per formula unit, formation energy 0.38 eV per formula unit

* * *

# Relaxed crystal structures (±0.007 eV per atom)

P
Space group P2_1/m (No. 11), 4 atoms in the conventional cell
Cell: a = 4.197 Å, b = 3.308 Å, c = 5.364 Å, β = 106.51 °
P ×2; neighbours 3 P at 2.25 Å
P ×2; neighbours 3 P at 2.25 Å
Volume 17.9 Å³ per formula unit, formation energy 0.07 eV per formula unit

P
Space group Pmna (No. 53), 4 atoms in the conventional cell
Cell: a = 3.285 Å, b = 34.901 Å, c = 4.486 Å
P ×4; neighbours 3 P at 2.21–2.23 Å
Volume 128.6 Å³ per formula unit, formation energy 0.11 eV per formula unit

* * *

# QP in Fm-3m (No. 225): Q = Eu, Gd, Tb, Dy, Tm and Lu (±0.05 eV per atom)

{"compound": "EuP", "a (Å)": "5.759", "volume per formula unit (Å³)": "47.7", "formation energy (eV per formula unit)": "−2.53"}
{"compound": "GdP", "a (Å)": "5.701", "volume per formula unit (Å³)": "46.3", "formation energy (eV per formula unit)": "−3.56"}
{"compound": "TbP", "a (Å)": "5.657", "volume per formula unit (Å³)": "45.3", "formation energy (eV per formula unit)": "−3.60"}
{"compound": "DyP", "a (Å)": "5.633", "volume per formula unit (Å³)": "44.7", "formation energy (eV per formula unit)": "−3.60"}
{"compound": "TmP", "a (Å)": "5.560", "volume per formula unit (Å³)": "43.0", "formation energy (eV per formula unit)": "−3.57"}
{"compound": "LuP", "a (Å)": "5.513", "volume per formula unit (Å³)": "41.9", "formation energy (eV per formula unit)": "−3.54"}

* * *

# ZP3 in P6_3/mmc (No. 194): Z = Pa, U, Np and Pu (±6 kJ/mol per atom)

compound  a (Å)  c (Å)  Z–P distance (Å)  formation energy (kJ/mol)
PaP3      5.571  5.341  2.79              −284
UP3       5.457  5.245  2.73              −244
NpP3      5.528  5.314  2.77              −218
PuP3      5.582  5.347  2.80              −237

* * *

# Relaxed crystal structures (±1.5 kcal/mol per atom)

### Cu2As9P3S9I2
Space group P2_1/c (No. 14), 100 atoms in the conventional cell
Cell: a = 11.936 Å, b = 13.739 Å, c = 15.867 Å, β = 91.44 °
Cu ×4; neighbours 1 P at 2.23 Å, 2 S at 2.31 Å, 1 I at 2.63 Å
Cu ×4; neighbours 2 P at 2.25 Å, 1 S at 2.34 Å, 1 I at 2.58 Å
As ×4; neighbours 1 S at 2.26 Å, 2 As at 2.47 Å
As ×4; neighbours 1 S at 2.29 Å, 2 As at 2.48 Å
As ×4; neighbours 1 S at 2.26 Å, 2 As at 2.47 Å
As ×4; neighbours 1 S at 2.28 Å, 2 As at 2.48 Å
As ×4; neighbours 1 S at 2.28 Å, 2 As at 2.48 Å
As ×4; neighbours 1 S at 2.27 Å, 2 As at 2.48 Å
As ×4; neighbours 1 S at 2.26 Å, 2 As at 2.48 Å
As ×4; neighbours 1 S at 2.27 Å, 2 As at 2.48 Å
As ×4; neighbours 1 S at 2.26 Å, 2 As at 2.48 Å
P ×4; neighbours 3 S at 2.08–2.11 Å, 1 Cu at 2.23 Å
P ×4; neighbours 3 S at 2.07–2.10 Å, 1 Cu at 2.26 Å
P ×4; neighbours 3 S at 2.07–2.11 Å, 1 Cu at 2.25 Å
S ×4; neighbours 1 P at 2.09 Å, 1 As at 2.26 Å
S ×4; neighbours 1 P at 2.11 Å, 1 As at 2.29 Å, 1 Cu at 2.34 Å
S ×4; neighbours 1 P at 2.08 Å, 1 As at 2.26 Å
S ×4; neighbours 1 P at 2.10 Å, 1 As at 2.28 Å, 1 Cu at 2.32 Å
S ×4; neighbours 1 P at 2.11 Å, 1 As at 2.28 Å, 1 Cu at 2.31 Å
S ×4; neighbours 1 P at 2.07 Å, 1 As at 2.27 Å
S ×4; neighbours 1 P at 2.08 Å, 1 As at 2.26 Å
S ×4; neighbours 1 P at 2.08 Å, 1 As at 2.27 Å
S ×4; neighbours 1 P at 2.07 Å, 1 As at 2.26 Å
I ×4; neighbours 2 Cu at 2.58–2.63 Å
I ×4
Volume 650.3 Å³ per formula unit, formation energy -120 kcal/mol

### Np3P
Space group I4/mmm (No. 139), 8 atoms in the conventional cell
Cell: a = 4.211 Å, c = 8.535 Å
Np ×4; neighbours 14 Np at 2.98–4.27 Å, 4 P at 3.00 Å
Np ×2; neighbours 4 P at 2.98 Å, 12 Np at 3.00–4.21 Å
P ×2; neighbours 12 Np at 2.98–3.00 Å
Volume 75.7 Å³ per formula unit, formation energy -33 kcal/mol
Same arrangement of atoms: Th3Hg, Nd3Ti, MgCe3

* * *

# JP3 in Im-3 (No. 204): J = Co, Rh and Ir (±1.2 kcal/mol per atom)

compound,a (Å),formation energy from the elements (kcal/mol)
CoP3,7.681,-48
RhP3,7.977,-59
IrP3,7.998,-64

* * *

# Average Li voltages between lowest structures, 0 K (±0.12 V)

| composition without Li | step | Li per unit of it | voltage against Li metal (V) |
| --- | --- | --- | --- |
| FeP | FeP to LiFeP | 0 to 1 | 0.76 |
| MnP | MnP to LiMnP | 0 to 1 | 0.90 |
| NiP | NiP to LiNi2P2 | 0 to 0.5 | 1.26 |
| SnP3 | SnP3 to Li5SnP3 | 0 to 5 | 1.07 |

* * *

# MP in P6_3/mmc (No. 194): M = Ti, Zr and Hf (±1.2 kcal/mol per atom)

TiP: a 3.489 Å; c 11.647 Å; volume per formula unit 30.7 Å³; M–P distance 2.43 Å; formation energy -57 kcal/mol. ZrP: a 3.678 Å; c 12.500 Å; volume per formula unit 36.6 Å³; M–P distance 2.57 Å; formation energy -71 kcal/mol. HfP: a 3.645 Å; c 12.345 Å; volume per formula unit 35.5 Å³; M–P distance 2.55 Å; formation energy -66 kcal/mol.